# Isostructural AFeRu2, A = V, Nb and Ta, Fm-3m (No. 225) (calculated, ±0.05 eV/atom)

compound  a (Å)  A–Ru distance (Å)  formation energy from the elements (eV/atom)
VFeRu2    5.956  2.58               -0.136
NbFeRu2   6.134  2.66               -0.165
TaFeRu2   6.131  2.65               -0.246


# Isostructural R2Ru3Ga9, R = La, Pr, Nd and Ho, Cmcm (No. 63) (±0.05 eV per atom)

La2Ru3Ga9: a 12.905 Å; b 7.621 Å; c 9.878 Å; R–Ga distance 3.08 Å; formation energy from the elements -8.38 eV per formula unit. Pr2Ru3Ga9: a 12.855 Å; b 7.572 Å; c 9.755 Å; R–Ga distance 3.05 Å; formation energy from the elements -8.73 eV per formula unit. Nd2Ru3Ga9: a 12.840 Å; b 7.555 Å; c 9.735 Å; R–Ga distance 3.04 Å; formation energy from the elements -8.72 eV per formula unit. Ho2Ru3Ga9: a 12.735 Å; b 7.481 Å; c 9.597 Å; R–Ga distance 2.99 Å; formation energy from the elements -8.66 eV per formula unit.


# CaCu3Ga2Ru2O12 polymorphs (±3 kcal/mol)

A) Pn-3, 197.9 Å³ per formula unit, relative energy 0.0 kcal/mol; a = 7.342 Å
   Ca: 12 O at 2.59 Å
   Ga: 6 O at 1.97 Å
   Cu: 4 O at 1.93 Å
   Ru: 6 O at 1.95 Å
   O: 1 Cu at 1.93 Å, 1 Ru at 1.95 Å, 1 Ga at 1.97 Å, 1 Ca at 2.59 Å
B) C2/m, 198.0 Å³ per formula unit, relative energy 4.8 kcal/mol; a = 10.404 Å, b = 7.284 Å, c = 7.361 Å, β = 134.8 °
   Ca: 12 O at 2.58–2.61 Å
   Ga: 6 O at 1.94–2.00 Å
   Cu: 4 O at 1.90–1.93 Å
   Ru: 6 O at 1.94 Å
   O: 1 Cu at 1.90–1.93 Å, 0 to 2 Ga at 1.94–2.00 Å, 1 Ca at 2.58–2.61 Å, 0 to 2 Ru at 1.94 Å


# Isostructural ERu2Ga, E = Sc, Ti, Cr and Mn, Fm-3m (No. 225) (±5 kJ/mol per atom)

compound  a (Å)  formation energy from the elements (kJ/mol)
ScRu2Ga   6.179  -174
TiRu2Ga   6.050  -252
CrRu2Ga   5.953  -82
MnRu2Ga   5.958  -115


# Relaxed crystal structures (±1.2 kcal/mol per atom)

TiRu2Ga
Space group Fm-3m (No. 225), 16 atoms in the conventional cell
Cell: a = 6.050 Å
Ti ×4 at 0.5000 0.5000 0.5000
Ga ×4 at 0.0000 0.5000 0.5000
Ru ×8 at 0.2500 0.7500 0.7500
Volume 55.4 Å³ per formula unit, formation energy -60 kcal/mol

TmRuGa3
Space group Pm-3m (No. 221), 15 atoms in the conventional cell
Cell: a = 6.315 Å
Tm ×3 at 0.5000 0.0000 0.0000
Ga ×1 at 0.0000 0.0000 0.0000
Ga ×8 at 0.7130 0.7130 0.7130
Ru ×3 at 0.0000 0.5000 0.5000
Volume 84.0 Å³ per formula unit, formation energy -75 kcal/mol


# Ru2AlGa polymorphs (±7 meV/atom)

a) Fm-3m, 53.4 Å³ per formula unit, energy above the lowest 0 meV/atom; a = 5.976 Å
   Al (0.000, 0.500, 0.000): 8 Ru at 2.59 Å, 6 Ga at 2.99 Å
   Ga (0.500, 0.000, 0.500): 8 Ru at 2.59 Å, 6 Al at 2.99 Å
   Ru (0.750, 0.750, 0.250): 4 Al at 2.59 Å, 4 Ga at 2.59 Å, 6 Ru at 2.99 Å

b) C2/m, 55.7 Å³ per formula unit, energy above the lowest 226 meV/atom; a = 8.103 Å, b = 2.848 Å, c = 4.930 Å, β = 101.7 °
   Al (0.000, 0.000, 0.500): 6 Ru at 2.56–2.58 Å, 4 Ga at 2.85 Å, 2 Al at 2.85 Å
   Ga (0.500, 0.000, 0.000): 6 Ru at 2.57–2.59 Å, 4 Al at 2.85 Å, 2 Ga at 2.85 Å
   Ru (0.248, 0.500, 0.746): 3 Al at 2.56–2.58 Å, 3 Ga at 2.57–2.59 Å, 6 Ru at 2.82–2.87 Å


# Isostructural JRu2Ge2, J = La, Ce, Pr, Nd, Sm, Eu, Tb, Dy, Ho, Er, Tm and Yb, I4/mmm (No. 139) (±0.05 eV per atom)

compound: LaRu2Ge2, CeRu2Ge2, PrRu2Ge2, NdRu2Ge2, SmRu2Ge2, EuRu2Ge2, TbRu2Ge2, DyRu2Ge2, HoRu2Ge2, ErRu2Ge2, TmRu2Ge2, YbRu2Ge2
a (Å): 4.291, 4.269, 4.260, 4.252, 4.243, 4.266, 4.223, 4.223, 4.219, 4.215, 4.212, 4.209
c (Å): 10.023, 9.934, 9.910, 9.883, 9.828, 10.076, 9.766, 9.731, 9.710, 9.687, 9.682, 9.849
volume per formula unit (Å³): 92.3, 90.5, 89.9, 89.4, 88.5, 91.7, 87.1, 86.8, 86.4, 86.1, 85.9, 87.3
J–Ru distance (Å): 3.30, 3.27, 3.27, 3.26, 3.25, 3.30, 3.23, 3.22, 3.22, 3.21, 3.21, 3.24
formation energy (eV per formula unit): -3.58, -3.76, -3.65, -3.61, -3.56, -2.73, -3.49, -3.48, -3.44, -3.40, -3.33, -2.73


# Isostructural XRu2Ge, X = V, Nb and Ta, Fm-3m (No. 225) (±0.05 eV/atom)

| compound | a (Å) | formation energy (eV/atom) |
| --- | --- | --- |
| VRu2Ge | 5.969 | -0.400 |
| NbRu2Ge | 6.137 | -0.339 |
| TaRu2Ge | 6.141 | -0.367 |